Relaxed crystal structures (computed, ±5 kJ/mol per atom)

### Li9Co5Mn2O16
Space group P-1 (No. 2), 32 atoms in the conventional cell
Cell: a = 2.846 Å, b = 4.959 Å, c = 18.555 Å, α = 93.83 °, β = 91.49 °, γ = 90.63 °
Li ×1 at 0.0000 0.5000 0.5000
Li ×2 at 0.5268 0.6196 0.3716
Li ×2 at 0.0356 0.7451 0.2462
Li ×2 at 0.5320 0.8612 0.1198
Li ×1 at 0.0000 0.0000 0.0000
Li ×1 at 0.5000 0.5000 0.0000
Mn ×2 at 0.9829 0.8784 0.6267
Co ×1 at 0.5000 0.0000 0.5000
Co ×2 at 0.5312 0.2431 0.2473
Co ×2 at 0.0083 0.3734 0.1212
O ×2 at 0.5280 0.7051 0.5624
O ×2 at 0.9896 0.8398 0.4416
O ×2 at 0.5601 0.9452 0.3102
O ×2 at 0.0180 0.0919 0.1903
O ×2 at 0.5081 0.2021 0.0695
O ×2 at 0.9819 0.3394 0.9314
O ×2 at 0.4811 0.4774 0.8169
O ×2 at 0.9595 0.5925 0.6930
Volume 261.2 Å³ per formula unit, formation energy -5635 kJ/mol

### SrCoAs2O7
Space group P2_1/c (No. 14), 44 atoms in the conventional cell
Cell: a = 5.503 Å, b = 8.346 Å, c = 14.033 Å, β = 112.03 °
Sr ×4 at 0.0094 0.8285 0.2197
Co ×4 at 0.7236 0.6411 0.3916
As ×4 at 0.6604 0.1961 0.9857
As ×4 at 0.5824 0.4763 0.8373
O ×4 at 0.0980 0.6740 0.4001
O ×4 at 0.6468 0.8451 0.0257
O ×4 at 0.1748 0.5467 0.2035
O ×4 at 0.3185 0.6004 0.0383
O ×4 at 0.4992 0.6653 0.8470
O ×4 at 0.2734 0.6007 0.6073
O ×4 at 0.6923 0.6182 0.2349
Volume 149.4 Å³ per formula unit, formation energy -2079 kJ/mol

### RbPdCl3
Space group Pm-3m (No. 221), 5 atoms in the conventional cell
Cell: a = 4.898 Å
Rb ×1 at 0.0000 0.0000 0.0000
Pd ×1 at 0.5000 0.5000 0.5000
Cl ×3 at 0.0000 0.5000 0.5000
Volume 117.5 Å³ per formula unit, formation energy -620 kJ/mol
Same arrangement of atoms: LiSmO3, TbSiO3, HgVO3, RbMnF3

### TeS3
Space group P-1 (No. 2), 8 atoms in the conventional cell
Cell: a = 4.086 Å, b = 6.913 Å, c = 7.921 Å, α = 70.14 °, β = 82.66 °, γ = 73.26 °
Te ×2 at 0.6715 0.4585 0.2807
S ×2 at 0.5244 0.2095 0.1449
S ×2 at 0.3779 0.2683 0.5218
S ×2 at 0.2367 0.7676 0.1018
Volume 100.7 Å³ per formula unit, formation energy 39 kJ/mol

### ZnV2O4
Space group P3m1 (No. 156), 42 atoms in the conventional cell
Cell: a = 5.930 Å, c = 14.594 Å
V ×3 at 0.4978 0.5022 0.8337
V ×3 at 0.8324 0.1676 0.5000
V ×1 at 0.0000 0.0000 0.3339
V ×1 at 0.0000 0.0000 0.7102
V ×3 at 0.1657 0.8343 0.1680
V ×1 at 0.6667 0.3333 0.0425
Zn ×1 at 0.0000 0.0000 0.9569
Zn ×1 at 0.3333 0.6667 0.6221
Zn ×1 at 0.6667 0.3333 0.6646
Zn ×1 at 0.6667 0.3333 0.2928
Zn ×1 at 0.3333 0.6667 0.9995
Zn ×1 at 0.3333 0.6667 0.3761
O ×3 at 0.1778 0.8222 0.9092
O ×1 at 0.3333 0.6667 0.7579
O ×3 at 0.5108 0.4892 0.5742
O ×3 at 0.3487 0.1744 0.7562
O ×1 at 0.6667 0.3333 0.4255
O ×1 at 0.6667 0.3333 0.9113
O ×3 at 0.8473 0.1527 0.2471
O ×3 at 0.6961 0.8481 0.4204
O ×1 at 0.0000 0.0000 0.0937
O ×1 at 0.0000 0.0000 0.5794
O ×3 at 0.0126 0.5063 0.0899
O ×1 at 0.3333 0.6667 0.2398
Volume 74.1 Å³ per formula unit, formation energy -1588 kJ/mol
Same arrangement of atoms: MgCu2O4

### V3O4F2
Space group C2/m (No. 12), 36 atoms in the conventional cell
Cell: a = 8.889 Å, b = 6.325 Å, c = 7.281 Å, β = 114.13 °
V ×4 at 0.3350 0.0000 0.3322
V ×2 at 0.0000 0.0000 0.5000
V ×4 at 0.3159 0.0000 0.8371
V ×2 at 0.0000 0.0000 0.0000
O ×4 at 0.5000 0.8018 0.5000
O ×8 at 0.3339 0.3025 0.8349
O ×4 at 0.9038 0.0000 0.2002
F ×4 at 0.2339 0.0000 0.5345
F ×4 at 0.5601 0.0000 0.8644
Volume 93.4 Å³ per formula unit, formation energy -2320 kJ/mol

### FePt3
Space group Pm-3m (No. 221), 4 atoms in the conventional cell
Cell: a = 3.858 Å
Fe ×1 at 0.5000 0.5000 0.5000
Pt ×3 at 0.5000 0.0000 0.0000
Volume 57.4 Å³ per formula unit, formation energy -97 kJ/mol
Same arrangement of atoms: BeCr3, NaLa3, Ag3Ge, V3Ag

### Ni2FeC6N6
Space group P1 (No. 1), 15 atoms in the conventional cell
Cell: a = 6.518 Å, b = 7.054 Å, c = 7.335 Å, α = 63.51 °, β = 63.80 °, γ = 69.30 °
Fe ×1 at 0.9654 0.0104 0.0100
Ni ×1 at 0.5233 0.9292 0.3454
Ni ×1 at 0.5216 0.4184 0.5057
C ×1 at 0.7759 0.1204 0.8333
C ×1 at 0.1771 0.9452 0.1554
C ×1 at 0.7479 0.1688 0.1912
C ×1 at 0.2021 0.8905 0.7989
C ×1 at 0.0978 0.2582 0.8177
C ×1 at 0.8529 0.7504 0.1876
N ×1 at 0.6094 0.2579 0.3117
N ×1 at 0.3084 0.9297 0.2314
N ×1 at 0.6757 0.2142 0.7113
N ×1 at 0.3475 0.8486 0.6497
N ×1 at 0.2016 0.3933 0.6858
N ×1 at 0.7433 0.6150 0.3149
Volume 265.6 Å³ per formula unit, formation energy 563 kJ/mol